# BaAFe4O8 (P-31m), A = Mg, Ca and Sr (computed, machine-learned potential, ±0.7 kcal/mol per atom)

compound: BaMgFe4O8, BaCaFe4O8, BaSrFe4O8
a (Å): 5.305, 5.405, 5.440
c (Å): 7.174, 7.659, 8.026
A–O distance (Å): 2.11, 2.34, 2.49
energy of formation (kcal/mol): -684, -706, -701